Crystal structures (calculated, ±0.7 kcal/mol per atom)

### Cu2SbO5
Space group P1 (No. 1), 8 atoms in the conventional cell
Cell: a = 3.341 Å, b = 3.752 Å, c = 7.191 Å, α = 90.29 °, β = 99.97 °, γ = 90.28 °
Cu ×1 at 0.3347 0.9329 0.4656; neighbours 4 O at 1.79–1.84 Å
Cu ×1 at 0.0073 0.6275 0.8086; neighbours 5 O at 1.89–2.11 Å
Sb ×1 at 0.7052 0.1346 0.1180; neighbours 7 O at 1.98–2.17 Å
O ×1 at 0.2657 0.2566 0.2709; neighbours 1 Cu at 1.84 Å, 2 Sb at 2.03–2.05 Å
O ×1 at 0.4111 0.6169 0.6539; neighbours 3 Cu at 1.79–2.11 Å
O ×1 at 0.8048 0.8559 0.3851; neighbours 2 Cu at 1.79 Å, 1 Sb at 2.17 Å
O ×1 at 0.7026 0.6335 0.0291; neighbours 2 Sb at 1.98 Å, 1 Cu at 2.03 Å
O ×1 at 0.1357 0.1260 0.9284; neighbours 2 Cu at 2.07–2.09 Å, 2 Sb at 2.14 Å
Volume 88.8 Å³ per formula unit, formation energy -162 kcal/mol

---

### Cu3Sb4O12
Space group Immm (No. 71), 38 atoms in the conventional cell
Cell: a = 7.489 Å, b = 7.508 Å, c = 7.591 Å
Cu ×2 at 0.0000 0.0000 0.0000; neighbours 4 O at 2.08 Å
Cu ×2 at 0.0000 0.5000 0.0000; neighbours 4 O at 2.07 Å
Cu ×2 at 0.5000 0.5000 0.0000; neighbours 4 O at 1.98 Å
Sb ×8 at 0.2500 0.7500 0.2500; neighbours 6 O at 1.96–2.01 Å
O ×8 at 0.5000 0.1957 0.3072; neighbours 2 Sb at 1.96 Å, 1 Cu at 2.07 Å
O ×8 at 0.3021 0.5000 0.6927; neighbours 2 Sb at 1.97 Å, 1 Cu at 2.08 Å
O ×8 at 0.1847 0.1885 0.5000; neighbours 1 Cu at 1.98 Å, 2 Sb at 2.01 Å
Volume 213.4 Å³ per formula unit, formation energy -574 kcal/mol

---

### Cu13Si2Sb2O28
Space group P-1 (No. 2), 45 atoms in the conventional cell
Cell: a = 5.187 Å, b = 8.079 Å, c = 11.857 Å, α = 88.45 °, β = 79.94 °, γ = 81.76 °
Cu ×2 at 0.9551 0.6286 0.6963; neighbours 4 O at 1.86–2.24 Å
Cu ×2 at 0.6664 0.3652 0.1472; neighbours 5 O at 1.87–2.23 Å
Cu ×2 at 0.3575 0.3579 0.7086; neighbours 4 O at 1.84–2.17 Å
Cu ×2 at 0.2740 0.0011 0.4392; neighbours 6 O at 1.96–2.16 Å
Cu ×2 at 0.1534 0.6401 0.1494; neighbours 5 O at 1.79–2.42 Å
Cu ×1 at 0.0000 0.0000 0.0000; neighbours 6 O at 1.92–2.46 Å
Cu ×2 at 0.4075 0.9942 0.1617; neighbours 5 O at 1.96–2.31 Å
Si ×2 at 0.2093 0.3125 0.0079; neighbours 4 O at 1.62–1.65 Å
Sb ×2 at 0.8331 0.0059 0.3022; neighbours 6 O at 1.96–2.07 Å
O ×2 at 0.6707 0.4126 0.3004; neighbours 3 Cu at 1.84–1.93 Å
O ×2 at 0.2749 0.4402 0.4823; neighbours 1 O at 1.22 Å
O ×2 at 0.8917 0.3260 0.0010; neighbours 1 Si at 1.65 Å, 2 Cu at 1.85–1.92 Å
O ×2 at 0.2849 0.1118 0.0280; neighbours 1 Si at 1.63 Å, 2 Cu at 1.92–1.98 Å
O ×2 at 0.0296 0.1183 0.5687; neighbours 2 Cu at 1.98 Å, 1 Sb at 1.99 Å
O ×2 at 0.0918 0.8703 0.1740; neighbours 3 Cu at 1.86–2.38 Å, 1 Sb at 2.07 Å
O ×2 at 0.2458 0.4085 0.1234; neighbours 1 Si at 1.64 Å, 3 Cu at 1.88–2.24 Å
O ×2 at 0.0470 0.6011 0.2985; neighbours 3 Cu at 1.79–2.09 Å
O ×2 at 0.4200 0.8794 0.5667; neighbours 2 Cu at 1.96–1.98 Å, 1 Sb at 2.00 Å
O ×2 at 0.6987 0.1216 0.1705; neighbours 3 Cu at 1.96–2.46 Å, 1 Sb at 1.98 Å
O ×2 at 0.6316 0.6196 0.1104; neighbours 1 Si at 1.62 Å, 3 Cu at 2.08–2.42 Å
O ×2 at 0.1191 0.1372 0.3100; neighbours 3 Cu at 1.88–2.31 Å, 1 Sb at 1.96 Å
O ×2 at 0.4614 0.1253 0.7036; neighbours 3 Cu at 1.88–2.16 Å, 1 Sb at 1.99 Å
O ×2 at 0.7199 0.4096 0.5270; neighbours 1 O at 1.22 Å
Volume 484.1 Å³ per formula unit, formation energy -1018 kcal/mol

---

### Cu5SiSb2O12
Space group Pcca (No. 54), 160 atoms in the conventional cell
Cell: a = 18.974 Å, b = 9.362 Å, c = 9.573 Å
Cu ×8 at 0.8769 0.2467 0.5020; neighbours 4 O at 2.02–2.10 Å
Cu ×8 at 0.8762 0.4782 0.7244; neighbours 5 O at 1.92–2.39 Å
Cu ×4 at 0.2500 0.0000 0.4563; neighbours 4 O at 1.98 Å
Cu ×8 at 0.7513 0.7463 0.7543; neighbours 6 O at 1.87–2.34 Å
Cu ×4 at 0.0000 0.7179 0.7500; neighbours 6 O at 2.00–2.32 Å
Cu ×4 at 0.0000 0.2195 0.7500; neighbours 6 O at 2.01–2.38 Å
Cu ×4 at 0.5000 0.0000 0.5000; neighbours 6 O at 1.89–2.32 Å
Si ×8 at 0.1270 0.7529 0.9916; neighbours 4 O at 1.60 Å
Sb ×4 at 0.2500 0.5000 0.0389; neighbours 6 O at 1.96–2.00 Å
Sb ×8 at 0.1245 0.0158 0.2252; neighbours 6 O at 1.93–2.01 Å
Sb ×4 at 0.5000 0.5000 0.5000; neighbours 6 O at 1.91–2.03 Å
O ×8 at 0.0697 0.3577 0.4346; neighbours 1 Si at 1.60 Å, 1 Sb at 1.98 Å, 2 Cu at 2.32–2.39 Å
O ×8 at 0.3041 0.1027 0.3105; neighbours 2 Cu at 1.87–1.98 Å, 1 Sb at 1.93 Å
O ×8 at 0.4445 0.5655 0.1535; neighbours 1 Sb at 1.91 Å, 2 Cu at 1.93–2.00 Å
O ×8 at 0.5545 0.1436 0.8665; neighbours 1 Sb at 1.99 Å, 3 Cu at 2.00–2.12 Å
O ×8 at 0.0519 0.6431 0.3780; neighbours 3 Cu at 2.03–2.05 Å, 1 Sb at 2.03 Å
O ×8 at 0.8068 0.4063 0.3167; neighbours 2 Cu at 1.87–1.92 Å, 1 Sb at 1.96 Å
O ×8 at 0.1931 0.3903 0.9031; neighbours 3 Cu at 1.97–2.26 Å, 1 Sb at 1.98 Å
O ×8 at 0.1886 0.6706 0.0737; neighbours 1 Si at 1.61 Å, 1 Sb at 2.00 Å, 1 Cu at 2.15 Å
O ×8 at 0.8110 0.1052 0.4112; neighbours 1 Sb at 1.98 Å, 3 Cu at 1.98–2.34 Å
O ×8 at 0.5557 0.9308 0.6494; neighbours 2 Cu at 1.89–2.01 Å, 1 Sb at 1.94 Å
O ×8 at 0.1600 0.1655 0.3586; neighbours 1 Si at 1.61 Å, 1 Sb at 2.01 Å, 1 Cu at 2.16 Å
O ×8 at 0.0898 0.8632 0.0961; neighbours 1 Si at 1.60 Å, 1 Sb at 2.00 Å, 2 Cu at 2.32–2.38 Å
Volume 212.6 Å³ per formula unit, formation energy -673 kcal/mol

---

### Sr2Cu2SbO7
Space group Cm (No. 8), 48 atoms in the conventional cell
Cell: a = 7.274 Å, b = 25.393 Å, c = 5.095 Å, β = 134.19 °
Sr ×4 at 0.2540 0.3885 0.0231; neighbours 9 O at 2.47–2.97 Å
Sr ×4 at 0.7522 0.6126 0.0251; neighbours 9 O at 2.46–3.02 Å
Cu ×4 at 0.2545 0.3065 0.5245; neighbours 4 O at 1.85 Å
Cu ×4 at 0.7550 0.6912 0.5262; neighbours 4 O at 1.86 Å
Sb ×2 at 0.7156 0.5000 0.4624; neighbours 4 O at 2.02–2.09 Å
Sb ×2 at 0.1729 0.5000 0.3910; neighbours 4 O at 1.86–1.92 Å
O ×2 at 0.1018 0.5000 0.9540; neighbours 2 Sb at 1.90–2.09 Å, 2 Sr at 2.97 Å
O ×2 at 0.8284 0.5000 0.1806; neighbours 2 Sb at 1.92–2.09 Å, 2 Sr at 2.92 Å
O ×4 at 0.5027 0.3227 0.5237; neighbours 2 Cu at 1.85 Å, 2 Sr at 2.46–2.48 Å
O ×4 at 0.5029 0.6782 0.0227; neighbours 2 Cu at 1.86 Å, 2 Sr at 2.46–2.48 Å
O ×4 at 0.0071 0.3223 0.5269; neighbours 2 Cu at 1.85 Å, 2 Sr at 2.47 Å
O ×4 at 0.0066 0.6773 0.0284; neighbours 2 Cu at 1.86 Å, 2 Sr at 2.47 Å
O ×4 at 0.7666 0.4212 0.5316; neighbours 1 Sb at 2.02 Å, 4 Sr at 2.65–2.80 Å
O ×4 at 0.2891 0.5679 0.5766; neighbours 1 Sb at 1.86 Å, 4 Sr at 2.67–3.02 Å
Volume 168.7 Å³ per formula unit, formation energy -420 kcal/mol

---

### Cu2Sc2O5
Space group Pna2_1 (No. 33), 36 atoms in the conventional cell
Cell: a = 10.403 Å, b = 3.208 Å, c = 11.984 Å
Sc ×4 at 0.2891 0.2817 0.9995; neighbours 6 O at 2.07–2.18 Å
Sc ×4 at 0.4607 0.2826 0.6694; neighbours 6 O at 2.07–2.18 Å
Cu ×4 at 0.5085 0.8398 0.8890; neighbours 4 O at 1.92–1.96 Å
Cu ×4 at 0.2409 0.8467 0.7803; neighbours 4 O at 1.92–1.97 Å
O ×4 at 0.4196 0.7726 0.0318; neighbours 1 Cu at 1.96 Å, 3 Sc at 2.07–2.16 Å
O ×4 at 0.4311 0.2153 0.2346; neighbours 2 Cu at 1.92–1.96 Å, 2 Sc at 2.10 Å
O ×4 at 0.1248 0.7222 0.3347; neighbours 2 Cu at 1.96 Å, 2 Sc at 2.18 Å
O ×4 at 0.3193 0.2893 0.4350; neighbours 2 Cu at 1.92–1.97 Å, 2 Sc at 2.09–2.13 Å
O ×4 at 0.3303 0.7853 0.6376; neighbours 1 Cu at 1.96 Å, 3 Sc at 2.07–2.14 Å
Volume 100.0 Å³ per formula unit, formation energy -532 kcal/mol